# Relaxed crystal structure (calculated, machine-learned potential, ±0.03 eV/atom)

### N5S4Cl
Space group Pnma (No. 62), 40 atoms in the conventional cell
Cell: a = 17.234 Å, b = 7.833 Å, c = 4.767 Å
S ×4 at 0.0478 0.7500 0.9812; neighbours 3 N at 1.61–1.68 Å
S ×4 at 0.7922 0.2500 0.0844; neighbours 3 N at 1.63–1.67 Å
S ×8 at 0.1179 0.0051 0.6527; neighbours 2 N at 1.55 Å
N ×8 at 0.4572 0.0871 0.2526; neighbours 2 S at 1.56–1.68 Å
N ×8 at 0.1973 0.5844 0.6972; neighbours 2 S at 1.55–1.67 Å
N ×4 at 0.1327 0.7500 0.1228; neighbours 2 S at 1.61–1.63 Å
Cl ×4 at 0.6321 0.2500 0.4283
Volume 160.9 Å³ per formula unit, formation energy 0.695 eV/atom